## Relaxed crystal structures (computed, machine-learned potential, ±5 kJ/mol per atom)

Pb8Mn3N9
Space group P2_1/c (No. 14), 80 atoms in the conventional cell
Cell: a = 7.504 Å, b = 11.160 Å, c = 18.318 Å, β = 98.19 °
Mn ×4 at 0.1947 0.1521 0.2555
Mn ×4 at 0.3111 0.8784 0.0826
Mn ×4 at 0.2162 0.3360 0.0386
Pb ×4 at 0.0848 0.9248 0.6233
Pb ×4 at 0.0239 0.1506 0.0945
Pb ×4 at 0.1493 0.8448 0.2578
Pb ×4 at 0.3904 0.3681 0.2368
Pb ×4 at 0.1740 0.3671 0.4101
Pb ×4 at 0.4273 0.1181 0.3809
Pb ×4 at 0.5225 0.1070 0.1086
Pb ×4 at 0.7043 0.3761 0.0374
N ×4 at 0.0385 0.3755 0.0896
N ×4 at 0.1382 0.2990 0.2844
N ×4 at 0.1745 0.1639 0.4376
N ×4 at 0.1423 0.8971 0.1323
N ×4 at 0.3779 0.1557 0.2124
N ×4 at 0.4321 0.3021 0.0810
N ×4 at 0.5002 0.3204 0.3672
N ×4 at 0.7453 0.1775 0.0036
N ×4 at 0.0634 0.0364 0.2747
Volume 379.6 Å³ per formula unit, formation energy 1132 kJ/mol

---

Zr2Fe3Si
Space group P6_3/mmc (No. 194), 12 atoms in the conventional cell
Cell: a = 4.978 Å, c = 8.074 Å
Zr ×4 at 0.3333 0.6667 0.4363
Fe ×6 at 0.8305 0.6609 0.2500
Si ×2 at 0.0000 0.0000 0.0000
Volume 86.6 Å³ per formula unit, formation energy -301 kJ/mol
Same arrangement of atoms: Mo2Ni3Si, Sc2Fe3Si, Zr2Cr3Si, Nb2Co3Si

---

Bi12SbO20
Space group I23 (No. 197), 66 atoms in the conventional cell
Cell: a = 10.194 Å
Bi ×24 at 0.9824 0.6790 0.8232
Sb ×2 at 0.5000 0.5000 0.5000
O ×8 at 0.8070 0.8070 0.8070
O ×24 at 0.8660 0.5101 0.7526
O ×8 at 0.6114 0.6114 0.6114
Volume 529.6 Å³ per formula unit, formation energy -3802 kJ/mol
Same arrangement of atoms: Bi12GeO20, AlBi12O20, GaBi12O20, CoBi12O20

---

CaAuIn2
Space group Cmcm (No. 63), 16 atoms in the conventional cell
Cell: a = 4.528 Å, b = 10.690 Å, c = 7.526 Å
Ca ×4 at 0.5000 0.0749 0.2500
In ×8 at 0.5000 0.3641 0.4490
Au ×4 at 0.0000 0.2891 0.2500
Volume 91.1 Å³ per formula unit, formation energy -222 kJ/mol

* * *

## Relaxed crystal structure

### Sm2ZrFe16
Space group R3m (No. 160), 57 atoms in the conventional cell
Cell: a = 8.630 Å, c = 12.499 Å
Sm ×3 at 0.3333 0.6667 0.0076; neighbours 19 Fe at 2.94–3.27 Å, 1 Sm at 3.87 Å
Sm ×3 at 0.3333 0.6667 0.3173; neighbours 18 Fe at 3.01–3.42 Å, 1 Zr at 3.22 Å, 1 Sm at 3.87 Å
Zr ×3 at 0.3333 0.6667 0.5750; neighbours 13 Fe at 2.47–2.87 Å, 1 Sm at 3.22 Å
Fe ×9 at 0.4970 0.9940 0.1576; neighbours 8 Fe at 2.48–2.59 Å, 1 Zr at 2.75 Å, 3 Sm at 3.08–3.34 Å
Fe ×9 at 0.1659 0.3317 0.1741; neighbours 9 Fe at 2.46–2.62 Å, 3 Sm at 3.08–3.26 Å
Fe ×18 at 0.3049 0.3049 0.0005; neighbours 10 Fe at 2.45–3.37 Å, 1 Zr at 2.87 Å, 2 Sm at 3.01 Å
Fe ×9 at 0.1709 0.8291 0.8322; neighbours 9 Fe at 2.45–2.55 Å, 1 Zr at 2.73 Å, 2 Sm at 3.27–3.42 Å
Fe ×3 at 0.3333 0.6667 0.7727; neighbours 1 Zr at 2.47 Å, 12 Fe at 2.54–2.94 Å, 1 Sm at 2.94 Å
Volume 268.7 Å³ per formula unit, formation energy 4 kJ/mol